# Relaxed crystal structures (computed, machine-learned potential, ±5 kJ/mol per atom)

Rb3HS2O8
Space group C2/m (No. 12), 112 atoms in the conventional cell
Cell: a = 19.651 Å, b = 11.512 Å, c = 8.185 Å, β = 112.66 °
Rb ×4; neighbours 10 O at 2.79–3.26 Å
Rb ×4; neighbours 12 O at 2.73–3.73 Å
Rb ×4; neighbours 10 O at 2.79–3.29 Å
Rb ×8; neighbours 10 O at 2.89–3.23 Å
Rb ×4; neighbours 10 O at 2.89–3.19 Å
H ×8; neighbours 1 O at 1.00 Å
S ×8; neighbours 4 O at 1.45–1.59 Å
S ×4; neighbours 4 O at 1.48 Å
S ×4; neighbours 4 O at 1.47–1.52 Å
O ×8; neighbours 1 H at 1.00 Å, 1 S at 1.59 Å, 4 Rb at 3.19–3.73 Å
O ×8; neighbours 1 S at 1.45 Å, 4 Rb at 2.97–3.07 Å
O ×8; neighbours 1 S at 1.45 Å, 4 Rb at 2.91–3.01 Å
O ×8; neighbours 1 S at 1.45 Å, 4 Rb at 2.81–3.29 Å
O ×4; neighbours 1 S at 1.48 Å, 4 Rb at 2.73–3.19 Å
O ×8; neighbours 1 S at 1.48 Å, 4 Rb at 2.79–2.93 Å
O ×4; neighbours 1 S at 1.48 Å, 4 Rb at 2.89–3.20 Å
O ×8; neighbours 1 S at 1.47 Å, 4 Rb at 2.97–3.15 Å
O ×4; neighbours 1 S at 1.52 Å, 2 Rb at 3.14–3.16 Å
O ×4; neighbours 1 S at 1.47 Å, 4 Rb at 2.79–3.10 Å
Volume 213.6 Å³ per formula unit, formation energy -2634 kJ/mol

---

Rb3HS2O8
Space group C2 (No. 5), 56 atoms in the conventional cell
Cell: a = 14.972 Å, b = 5.837 Å, c = 10.039 Å, β = 102.59 °
Rb ×4; neighbours 10 O at 2.85–3.33 Å
Rb ×4; neighbours 10 O at 2.94–3.50 Å
Rb ×2; neighbours 10 O at 2.83–3.20 Å
Rb ×2; neighbours 12 O at 2.81–3.68 Å
H ×4; neighbours 1 O at 1.03 Å
S ×4; neighbours 4 O at 1.47–1.51 Å
S ×4; neighbours 4 O at 1.45–1.57 Å
O ×4; neighbours 1 S at 1.47 Å, 4 Rb at 2.83–3.50 Å
O ×4; neighbours 1 S at 1.45 Å, 4 Rb at 2.81–3.33 Å
O ×4; neighbours 1 S at 1.47 Å, 4 Rb at 2.92–3.01 Å
O ×4; neighbours 1 S at 1.45 Å, 4 Rb at 2.92–3.01 Å
O ×4; neighbours 1 H at 1.03 Å, 1 S at 1.57 Å, 4 Rb at 3.07–3.68 Å
O ×4; neighbours 1 S at 1.51 Å, 3 Rb at 3.01–3.15 Å
O ×4; neighbours 1 S at 1.46 Å, 4 Rb at 2.85–3.11 Å
O ×4; neighbours 1 S at 1.47 Å, 4 Rb at 2.95–3.00 Å
Volume 214.1 Å³ per formula unit, formation energy -2642 kJ/mol

---

RbHSO4
Space group P2_1/c (No. 14), 56 atoms in the conventional cell
Cell: a = 13.997 Å, b = 4.625 Å, c = 14.538 Å, β = 120.49 °
Rb ×4; neighbours 10 O at 2.89–3.22 Å
Rb ×4; neighbours 11 O at 2.93–3.70 Å
H ×4; neighbours 1 O at 1.00 Å
H ×4; neighbours 1 O at 0.99 Å
S ×4; neighbours 4 O at 1.45–1.58 Å
S ×4; neighbours 4 O at 1.45–1.57 Å
O ×4; neighbours 1 H at 1.00 Å, 1 S at 1.58 Å, 2 Rb at 3.07–3.16 Å
O ×4; neighbours 1 S at 1.46 Å, 2 Rb at 3.02 Å
O ×4; neighbours 1 S at 1.45 Å, 3 Rb at 2.96–3.10 Å
O ×4; neighbours 1 S at 1.45 Å, 3 Rb at 2.95–3.04 Å
O ×4; neighbours 1 S at 1.45 Å, 3 Rb at 2.89–3.04 Å
O ×4; neighbours 1 S at 1.45 Å, 3 Rb at 2.99–3.59 Å
O ×4; neighbours 1 S at 1.45 Å, 3 Rb at 2.93–3.05 Å
O ×4; neighbours 1 H at 0.99 Å, 1 S at 1.57 Å, 2 Rb at 2.97–3.70 Å
Volume 101.4 Å³ per formula unit, formation energy -1191 kJ/mol

---

RbSmH8S2O12
Space group P2_1/c (No. 14), 96 atoms in the conventional cell
Cell: a = 6.518 Å, b = 18.592 Å, c = 8.605 Å, β = 95.87 °
Rb ×4; neighbours 12 O at 2.93–3.70 Å
Sm ×4; neighbours 9 O at 2.37–2.57 Å
H ×4; neighbours 1 O at 0.98 Å
H ×4; neighbours 1 O at 0.97 Å
H ×4; neighbours 1 O at 0.98 Å
H ×4; neighbours 1 O at 0.98 Å
H ×4; neighbours 1 O at 0.97 Å
H ×4; neighbours 1 O at 0.97 Å
H ×4; neighbours 1 O at 0.97 Å
H ×4; neighbours 1 O at 0.98 Å
S ×4; neighbours 4 O at 1.47–1.48 Å
S ×4; neighbours 4 O at 1.45–1.50 Å
O ×4; neighbours 1 S at 1.47 Å, 1 Rb at 3.34 Å
O ×4; neighbours 1 S at 1.47 Å, 1 Sm at 2.37 Å, 2 Rb at 3.53–3.70 Å
O ×4; neighbours 1 S at 1.48 Å, 1 Sm at 2.49 Å, 2 Rb at 2.96–3.06 Å
O ×4; neighbours 1 S at 1.47 Å, 1 Sm at 2.53 Å, 2 Rb at 2.93–3.35 Å
O ×4; neighbours 1 S at 1.47 Å, 1 Sm at 2.40 Å, 2 Rb at 3.27–3.52 Å
O ×4; neighbours 1 S at 1.45 Å
O ×4; neighbours 1 S at 1.50 Å, 1 Sm at 2.46 Å
O ×4; neighbours 1 S at 1.48 Å, 1 Sm at 2.57 Å, 1 Rb at 3.22 Å
O ×4; neighbours 2 H at 0.97 Å, 1 Sm at 2.51 Å
O ×4; neighbours 2 H at 0.98 Å, 1 Sm at 2.43 Å, 1 Rb at 3.06 Å
O ×4; neighbours 2 H at 0.97 Å, 1 Rb at 2.95 Å
O ×4; neighbours 2 H at 0.97 Å, 1 Sm at 2.42 Å
Volume 259.3 Å³ per formula unit, formation energy -4033 kJ/mol

---

Rb3ScH6O6
Space group R-3c (No. 167), 96 atoms in the conventional cell
Cell: a = 11.294 Å, c = 11.352 Å
Rb ×18; neighbours 8 O at 2.82–3.13 Å
Sc ×6; neighbours 6 O at 2.13 Å
H ×36; neighbours 1 O at 0.96 Å
O ×36; neighbours 1 H at 0.96 Å, 1 Sc at 2.13 Å, 4 Rb at 2.82–3.13 Å
Volume 209.0 Å³ per formula unit, formation energy -2775 kJ/mol

---

Rb3HSe2O8
Space group Cc (No. 9), 56 atoms in the conventional cell
Cell: a = 15.243 Å, b = 6.023 Å, c = 10.371 Å, β = 102.78 °
Rb ×4; neighbours 10 O at 2.87–3.34 Å
Rb ×4; neighbours 10 O at 2.85–3.31 Å
Rb ×4; neighbours 10 O at 2.80–3.29 Å
H ×4; neighbours 1 O at 1.03 Å
Se ×4; neighbours 4 O at 1.63–1.66 Å
Se ×4; neighbours 4 O at 1.61–1.73 Å
O ×4; neighbours 1 Se at 1.63 Å, 4 Rb at 2.80–3.31 Å
O ×4; neighbours 1 Se at 1.61 Å, 4 Rb at 2.84–3.34 Å
O ×4; neighbours 1 Se at 1.64 Å, 4 Rb at 2.89–3.12 Å
O ×4; neighbours 1 Se at 1.62 Å, 4 Rb at 2.91–3.11 Å
O ×4; neighbours 1 Se at 1.63 Å, 4 Rb at 2.85–3.11 Å
O ×4; neighbours 1 Se at 1.62 Å, 4 Rb at 2.87–3.13 Å
O ×4; neighbours 1 Se at 1.66 Å, 3 Rb at 3.04–3.24 Å
O ×4; neighbours 1 H at 1.03 Å, 1 Se at 1.73 Å, 3 Rb at 3.01–3.29 Å
Volume 232.2 Å³ per formula unit, formation energy -2006 kJ/mol

---

RbH3Se2O6
Space group P2_12_12_1 (No. 19), 48 atoms in the conventional cell
Cell: a = 5.875 Å, b = 6.223 Å, c = 17.606 Å
Rb ×4; neighbours 9 O at 2.86–3.72 Å
H ×4; neighbours 1 O at 1.00 Å
H ×4; neighbours 1 O at 1.02 Å
H ×4; neighbours 1 O at 1.01 Å
Se ×4; neighbours 3 O at 1.64–1.76 Å
Se ×4; neighbours 3 O at 1.66–1.76 Å
O ×4; neighbours 1 Se at 1.68 Å, 1 Rb at 2.95 Å
O ×4; neighbours 1 H at 1.01 Å, 1 Se at 1.76 Å, 1 Rb at 2.86 Å
O ×4; neighbours 1 Se at 1.66 Å, 1 Rb at 2.95 Å
O ×4; neighbours 1 Se at 1.64 Å, 2 Rb at 2.91–3.05 Å
O ×4; neighbours 1 H at 1.02 Å, 1 Se at 1.76 Å, 2 Rb at 3.11–3.14 Å
O ×4; neighbours 1 H at 1.00 Å, 1 Se at 1.75 Å, 2 Rb at 2.99–3.72 Å
Volume 160.9 Å³ per formula unit, formation energy -1367 kJ/mol

---

RbH3Se2O6
Space group P1 (No. 1), 96 atoms in the conventional cell
Cell: a = 6.584 Å, b = 10.976 Å, c = 18.229 Å, α = 90.04 °, β = 90.04 °, γ = 90.15 °
Rb: neighbours 10 O at 2.83–3.74 Å
H: neighbours 1 O at 0.99–1.02 Å
Se: neighbours 3 O at 1.63–1.78 Å
O: neighbours 0 to 1 H at 0.99–1.02 Å, 1 Se at 1.63–1.78 Å, 1 to 2 Rb at 2.83–3.74 Å
Volume 164.7 Å³ per formula unit, formation energy -1340 kJ/mol

* * *

# Isostructural Rb2KZF6, Z = Co, Rh and Ir, Fm-3m (No. 225) (±0.03 eV/atom)

compound,a (Å),volume per formula unit (Å³),Z–F distance (Å),formation energy (eV/atom)
Rb2KCoF6,8.614,159.8,1.84,-2.730
Rb2KRhF6,8.836,172.5,1.96,-2.579
Rb2KIrF6,8.902,176.3,2.00,-2.477

* * *

# RbKMg6O7 polymorphs (±7 meV/atom)

1) Cm, 206.3 Å³ per formula unit, relative energy 116 meV/atom
   K: 5 O at 2.59–2.72 Å
   Rb: 6 O at 2.69–3.52 Å
   Mg: 3 to 5 O at 1.88–2.18 Å
   O: 2 to 5 Mg at 1.88–2.18 Å, 0 to 2 K at 2.59–2.72 Å, 0 to 2 Rb at 2.69–3.52 Å

2) P4mm, 231.5 Å³ per formula unit, relative energy 518 meV/atom
   K: 6 O at 2.45–3.36 Å
   Rb: 6 O at 2.58–3.62 Å
   Mg: 4 O at 2.02–2.05 Å
   O: 3 to 4 Mg at 2.02–2.05 Å, 0 to 2 K at 2.45–3.36 Å, 0 to 2 Rb at 2.58–3.62 Å

3) P1, 196.8 Å³ per formula unit, relative energy 0 meV/atom
   K: 6 O at 2.41–3.21 Å
   Rb: 9 O at 2.59–3.61 Å
   Mg: 4 to 5 O at 1.96–2.47 Å
   O: 3 to 4 Mg at 1.96–2.47 Å, 0 to 2 K at 2.41–3.21 Å, 0 to 2 Rb at 2.59–3.61 Å

4) Cm, 206.7 Å³ per formula unit, relative energy 112 meV/atom
   K: 5 O at 2.53–2.83 Å
   Rb: 6 O at 2.76–3.34 Å
   Mg: 3 to 5 O at 1.87–2.18 Å
   O: 2 to 5 Mg at 1.87–2.18 Å, 0 to 2 Rb at 2.76–3.34 Å, 0 to 2 K at 2.53–2.83 Å

* * *

# Isostructural RbK2JV2O8, J = La, Eu, Tb, Ho and Lu, P-3m1 (No. 164) (±3 kJ/mol per atom)

| compound | a (Å) | c (Å) | J–O distance (Å) | formation energy from the elements (kJ/mol) |
| --- | --- | --- | --- | --- |
| RbK2LaV2O8 | 6.069 | 7.730 | 2.38 | -3639 |
| RbK2EuV2O8 | 5.969 | 7.631 | 2.28 | -3576 |
| RbK2TbV2O8 | 5.938 | 7.602 | 2.26 | -3687 |
| RbK2HoV2O8 | 5.911 | 7.583 | 2.23 | -3709 |
| RbK2LuV2O8 | 5.869 | 7.545 | 2.20 | -3714 |

* * *

# RbKMg30O31 polymorphs (±7 meV/atom)

A) Pmm2, 618.4 Å³ per formula unit, energy above the lowest 0 meV/atom; a = 8.569 Å, b = 8.576 Å, c = 8.416 Å
   K: 6 O at 2.25–2.36 Å
   Rb: 13 O at 2.31–3.69 Å
   Mg: 5 to 6 O at 1.87–2.27 Å
   O: 4 to 6 Mg at 1.87–2.27 Å, 0 to 1 K at 2.25–2.36 Å, 0 to 1 Rb at 2.31–3.69 Å
B) Pmm2, 623.0 Å³ per formula unit, energy above the lowest 26 meV/atom; a = 8.583 Å, b = 8.585 Å, c = 8.455 Å
   K: 9 O at 2.21–3.20 Å
   Rb: 14 O at 2.33–3.73 Å
   Mg: 5 to 6 O at 1.84–2.29 Å
   O: 4 to 6 Mg at 1.84–2.29 Å, 0 to 1 Rb at 2.33–3.73 Å, 0 to 1 K at 2.21–3.20 Å

* * *

# Relaxed crystal structures (±0.05 eV/atom)

### RbKMg6
Space group Pm (No. 6), 16 atoms in the conventional cell
Cell: a = 8.920 Å, b = 5.157 Å, c = 11.526 Å, β = 95.50 °
K ×1 at 0.2110 0.0000 0.6191
K ×1 at 0.2121 0.0000 0.1190
Rb ×1 at 0.2846 0.5000 0.8933
Rb ×1 at 0.2824 0.5000 0.3932
Mg ×1 at 0.9267 0.0000 0.8390
Mg ×1 at 0.5865 0.0000 0.8104
Mg ×1 at 0.7405 0.0000 0.0724
Mg ×1 at 0.5761 0.5000 0.1624
Mg ×1 at 0.9160 0.5000 0.1810
Mg ×1 at 0.7595 0.5000 0.4226
Mg ×1 at 0.9259 0.0000 0.3368
Mg ×1 at 0.5858 0.0000 0.3124
Mg ×1 at 0.7438 0.0000 0.5726
Mg ×1 at 0.5762 0.5000 0.6604
Mg ×1 at 0.9162 0.5000 0.6829
Mg ×1 at 0.7570 0.5000 0.9223
Volume 263.9 Å³ per formula unit, formation energy 0.151 eV/atom

### Na2CoSiCO7
Space group P-1 (No. 2), 48 atoms in the conventional cell
Cell: a = 5.057 Å, b = 11.194 Å, c = 11.204 Å, α = 67.00 °, β = 89.13 °, γ = 89.16 °
Na ×2 at 0.2448 0.6303 0.6273
Na ×2 at 0.2601 0.1353 0.1326
Na ×2 at 0.2748 0.8758 0.3750
Na ×2 at 0.2252 0.3841 0.8907
Co ×2 at 0.7865 0.4467 0.6960
Co ×2 at 0.1795 0.0710 0.8201
Si ×2 at 0.6792 0.6578 0.4056
Si ×2 at 0.6663 0.1636 0.9163
C ×2 at 0.7766 0.0886 0.3484
C ×2 at 0.7136 0.5909 0.8334
O ×2 at 0.1980 0.8444 0.5836
O ×2 at 0.2297 0.3430 0.1034
O ×2 at 0.9641 0.0445 0.3044
O ×2 at 0.9184 0.5457 0.7856
O ×2 at 0.5346 0.0705 0.3297
O ×2 at 0.4881 0.5617 0.8091
O ×2 at 0.1934 0.9141 0.1637
O ×2 at 0.1629 0.4200 0.6663
O ×2 at 0.3552 0.6466 0.3931
O ×2 at 0.3442 0.1629 0.9104
O ×2 at 0.7328 0.6028 0.5623
O ×2 at 0.7433 0.0979 0.0693
O ×2 at 0.7364 0.8132 0.3470
O ×2 at 0.7552 0.3165 0.8551
Volume 145.9 Å³ per formula unit, formation energy -1.870 eV/atom